Crystal structures of MgCr2V2O8 (calculated, machine-learned potential, ±8 kJ/mol)

1) C2/m, 137.9 Å³ per formula unit, relative energy 0.0 kJ/mol; a = 9.962 Å, b = 5.840 Å, c = 5.683 Å, β = 123.5 °
   Mg (0.000, 0.500, 0.500): 6 O at 2.04–2.06 Å
   V (0.882, 0.000, 0.627): 4 O at 1.76–1.89 Å
   Cr (0.250, 0.750, 0.000): 6 O at 1.97–2.00 Å
   O (0.013, 0.762, 0.756): 1 V at 1.76 Å, 1 Cr at 1.97 Å, 1 Mg at 2.06 Å
   O (0.756, 0.000, 0.246): 1 V at 1.81 Å, 2 Cr at 2.00 Å
   O (0.745, 0.000, 0.758): 1 V at 1.89 Å, 2 Cr at 1.99 Å, 1 Mg at 2.04 Å

2) Amm2, 144.7 Å³ per formula unit, relative energy 79.2 kJ/mol; a = 6.055 Å, b = 5.497 Å, c = 8.693 Å
   Mg (0.500, 0.000, 0.659): 4 O at 1.92–2.00 Å
   V (0.000, 0.000, 0.649): 4 O at 1.78–1.81 Å
   V (0.500, 0.000, 0.334): 4 O at 1.68–1.96 Å
   Cr (0.247, 0.000, 0.003): 6 O at 1.94–2.05 Å
   O (0.500, 0.748, 0.493): 1 V at 1.96 Å, 1 Mg at 2.00 Å, 2 Cr at 2.05 Å
   O (0.000, 0.263, 0.523): 1 V at 1.81 Å, 2 Cr at 1.99 Å
   O (0.730, 0.000, 0.226): 1 V at 1.68 Å, 1 Cr at 1.94 Å
   O (0.230, 0.000, 0.776): 1 V at 1.78 Å, 1 Mg at 1.92 Å, 1 Cr at 1.98 Å

* * *

Crystal structures of MgCr2V4O12 (±7 meV/atom)

A) P1, 232.9 Å³ per formula unit, energy above the lowest 41 meV/atom; a = 5.371 Å, b = 6.659 Å, c = 6.992 Å, α = 82.6 °, β = 73.6 °, γ = 76.8 °
   Mg: 4 O at 1.95–2.23 Å
   V: 5 O at 1.68–2.18 Å
   Cr: 6 O at 1.92–2.04 Å
   O: 1 to 2 V at 1.68–2.18 Å, 0 to 2 Cr at 1.92–2.04 Å, 0 to 1 Mg at 1.95–2.23 Å
B) P1, 229.4 Å³ per formula unit, energy above the lowest 0 meV/atom; a = 5.446 Å, b = 6.698 Å, c = 7.031 Å, α = 79.1 °, β = 73.0 °, γ = 70.0 °
   Mg: 6 O at 1.98–2.50 Å
   V: 4 to 5 O at 1.67–2.09 Å
   Cr: 6 O at 1.90–2.07 Å
   O: 1 to 2 V at 1.67–2.09 Å, 0 to 2 Cr at 1.90–2.07 Å, 0 to 1 Mg at 1.98–2.50 Å